Relaxed crystal structures (computed, ±0.04 eV/atom)

### YTa3P6O24
Space group P3 (No. 143), 102 atoms in the conventional cell
Cell: a = 8.692 Å, c = 22.605 Å
Y ×1 at 0.0000 0.0000 0.3630; neighbours 6 O at 2.19–2.21 Å
Y ×1 at 0.6667 0.3333 0.6966; neighbours 6 O at 2.20 Å
Y ×1 at 0.6667 0.3333 0.1926; neighbours 6 O at 2.15–2.24 Å
Ta ×1 at 0.0000 0.0000 0.8607; neighbours 6 O at 1.93–1.97 Å
Ta ×1 at 0.0000 0.0000 0.6431; neighbours 6 O at 1.92–2.01 Å
Ta ×1 at 0.0000 0.0000 0.1473; neighbours 6 O at 1.92–2.04 Å
Ta ×1 at 0.6667 0.3333 0.9759; neighbours 6 O at 1.94–2.00 Å
Ta ×1 at 0.6667 0.3333 0.4784; neighbours 6 O at 1.91–2.01 Å
Ta ×1 at 0.3333 0.6667 0.0200; neighbours 6 O at 1.90–2.01 Å
Ta ×1 at 0.3333 0.6667 0.5270; neighbours 6 O at 1.92–1.96 Å
Ta ×1 at 0.3333 0.6667 0.3121; neighbours 6 O at 1.92–2.02 Å
Ta ×1 at 0.3333 0.6667 0.8054; neighbours 6 O at 1.91–2.01 Å
P ×3 at 0.2735 0.9812 0.2513; neighbours 4 O at 1.48–1.59 Å
P ×3 at 0.2639 0.2785 0.7519; neighbours 4 O at 1.48–1.55 Å
P ×3 at 0.9545 0.3360 0.5859; neighbours 4 O at 1.49–1.57 Å
P ×3 at 0.9496 0.6246 0.0786; neighbours 4 O at 1.47–1.57 Å
P ×3 at 0.6138 0.6583 0.9132; neighbours 4 O at 1.51–1.54 Å
P ×3 at 0.5928 0.9486 0.4191; neighbours 4 O at 1.48–1.55 Å
O ×3 at 0.2133 0.0515 0.3004; neighbours 1 P at 1.48 Å, 1 Y at 2.19 Å
O ×3 at 0.1628 0.1890 0.8092; neighbours 1 P at 1.54 Å, 1 Ta at 1.93 Å
O ×3 at 0.7975 0.9378 0.6988; neighbours 1 P at 1.53 Å, 1 Ta at 2.01 Å
O ×3 at 0.7967 0.8461 0.1943; neighbours 1 P at 1.59 Å, 1 Ta at 1.92 Å
O ×3 at 0.8941 0.3946 0.6384; neighbours 1 P at 1.49 Å, 1 Y at 2.21 Å
O ×3 at 0.8830 0.5004 0.1287; neighbours 1 P at 1.47 Å, 1 Y at 2.24 Å
O ×3 at 0.4616 0.2922 0.0223; neighbours 1 P at 1.57 Å, 1 Ta at 1.94 Å
O ×3 at 0.4694 0.1588 0.5309; neighbours 1 P at 1.53 Å, 1 Ta at 2.01 Å
O ×3 at 0.5279 0.6928 0.9659; neighbours 1 P at 1.51 Å, 1 Ta at 2.01 Å
O ×3 at 0.4971 0.8567 0.4768; neighbours 1 P at 1.54 Å, 1 Ta at 1.92 Å
O ×3 at 0.1255 0.5865 0.3678; neighbours 1 P at 1.53 Å, 1 Ta at 2.02 Å
O ×3 at 0.1360 0.4924 0.8576; neighbours 1 P at 1.53 Å, 1 Ta at 2.01 Å
O ×3 at 0.0667 0.8206 0.4117; neighbours 1 P at 1.48 Å, 1 Y at 2.21 Å
O ×3 at 0.0060 0.1937 0.9077; neighbours 1 P at 1.54 Å, 1 Ta at 1.97 Å
O ×3 at 0.9455 0.1543 0.5980; neighbours 1 P at 1.57 Å, 1 Ta at 1.92 Å
O ×3 at 0.9635 0.8034 0.0899; neighbours 1 P at 1.52 Å, 1 Ta at 2.04 Å
O ×3 at 0.7362 0.1623 0.7485; neighbours 1 P at 1.48 Å, 1 Y at 2.20 Å
O ×3 at 0.6341 0.5365 0.2355; neighbours 1 P at 1.49 Å, 1 Y at 2.15 Å
O ×3 at 0.6197 0.4876 0.9222; neighbours 1 P at 1.52 Å, 1 Ta at 2.00 Å
O ×3 at 0.6413 0.1439 0.4287; neighbours 1 P at 1.55 Å, 1 Ta at 1.91 Å
O ×3 at 0.3423 0.4805 0.0612; neighbours 1 P at 1.57 Å, 1 Ta at 1.90 Å
O ×3 at 0.3173 0.8489 0.5735; neighbours 1 P at 1.54 Å, 1 Ta at 1.96 Å
O ×3 at 0.2449 0.7929 0.2668; neighbours 1 P at 1.57 Å, 1 Ta at 1.92 Å
O ×3 at 0.3091 0.4742 0.7578; neighbours 1 P at 1.55 Å, 1 Ta at 1.91 Å
Volume 493.1 Å³ per formula unit, formation energy -2.853 eV/atom

---

### TbPO4
Space group I4_1/amd (No. 141), 24 atoms in the conventional cell, origin choice 2
Cell: a = 6.917 Å, c = 6.050 Å
Tb ×4 at 0.5000 0.7500 0.8750; neighbours 8 O at 2.32–2.39 Å
P ×4 at 0.5000 0.2500 0.6250; neighbours 4 O at 1.54 Å
O ×16 at 0.5000 0.5759 0.2171; neighbours 1 P at 1.54 Å, 2 Tb at 2.32–2.39 Å
Volume 72.4 Å³ per formula unit, formation energy -3.386 eV/atom

---

### PTeO5
Space group Pmn2_1 (No. 31), 28 atoms in the conventional cell
Cell: a = 6.481 Å, b = 7.477 Å, c = 7.345 Å
Te ×2 at 0.0000 0.8899 0.7461; neighbours 6 O at 1.81–2.00 Å
Te ×2 at 0.0000 0.3784 0.7497; neighbours 6 O at 2.04–2.21 Å
P ×2 at 0.5000 0.8795 0.6356; neighbours 4 O at 1.51–1.55 Å
P ×2 at 0.5000 0.3596 0.8688; neighbours 4 O at 1.51–1.57 Å
O ×2 at 0.0000 0.8113 0.4934; neighbours 1 P at 1.57 Å, 1 Te at 1.95 Å
O ×2 at 0.5000 0.8790 0.1571; neighbours 2 Te at 1.85–2.04 Å
O ×4 at 0.3086 0.9014 0.7590; neighbours 1 P at 1.55 Å, 1 Te at 2.00 Å
O ×2 at 0.0000 0.9629 0.9992; neighbours 1 P at 1.55 Å, 1 Te at 1.94 Å
O ×2 at 0.0000 0.2984 0.0390; neighbours 1 P at 1.51 Å, 1 Te at 2.21 Å
O ×2 at 0.5000 0.3385 0.3273; neighbours 2 Te at 1.81–2.19 Å
O ×4 at 0.3161 0.3450 0.7436; neighbours 1 P at 1.51 Å, 1 Te at 2.06 Å
O ×2 at 0.0000 0.4669 0.4788; neighbours 1 P at 1.53 Å, 1 Te at 2.10 Å
Volume 89.0 Å³ per formula unit, formation energy -1.645 eV/atom

---

### P2Te4O13
Space group P2_1/c (No. 14), 76 atoms in the conventional cell
Cell: a = 11.178 Å, b = 4.621 Å, c = 22.412 Å, β = 116.94 °
Te ×4 at 0.8178 0.7333 0.9392; neighbours 4 O at 1.89–2.09 Å
Te ×4 at 0.5205 0.1906 0.6498; neighbours 4 O at 1.86–2.16 Å
Te ×4 at 0.3480 0.3078 0.4249; neighbours 5 O at 1.91–2.40 Å
Te ×4 at 0.9898 0.8179 0.1892; neighbours 4 O at 1.89–2.27 Å
P ×4 at 0.6987 0.2773 0.8225; neighbours 4 O at 1.49–1.60 Å
P ×4 at 0.8632 0.2478 0.0573; neighbours 4 O at 1.51–1.55 Å
O ×4 at 0.4064 0.3362 0.8562; neighbours 2 Te at 1.86–2.04 Å
O ×4 at 0.3500 0.0945 0.5716; neighbours 2 Te at 1.89–1.97 Å
O ×4 at 0.1947 0.4412 0.3468; neighbours 2 Te at 1.91 Å
O ×4 at 0.0392 0.1777 0.2338; neighbours 2 Te at 1.89–2.00 Å
O ×4 at 0.5652 0.1624 0.0753; neighbours 2 Te at 1.91–2.06 Å
O ×4 at 0.5675 0.4442 0.7984; neighbours 1 P at 1.52 Å, 1 Te at 2.16 Å
O ×4 at 0.8190 0.4824 0.8713; neighbours 1 P at 1.60 Å, 1 Te at 1.92 Å
O ×4 at 0.9879 0.4301 0.6019; neighbours 1 P at 1.53 Å, 1 Te at 2.27 Å
O ×4 at 0.7414 0.4565 0.5221; neighbours 1 P at 1.55 Å, 1 Te at 2.16 Å
O ×4 at 0.8354 0.0113 0.5950; neighbours 1 P at 1.51 Å, 1 Te at 2.40 Å
O ×4 at 0.8927 0.1301 0.5007; neighbours 1 P at 1.55 Å, 1 Te at 2.09 Å
O ×4 at 0.6940 0.4798 0.3663; neighbours 1 P at 1.56 Å, 1 Te at 2.07 Å
O ×4 at 0.7317 0.3153 0.2680; neighbours 1 P at 1.49 Å
Volume 258.0 Å³ per formula unit, formation energy -1.622 eV/atom

---

### PTe2O7
Space group Pc (No. 7), 40 atoms in the conventional cell
Cell: a = 6.884 Å, b = 9.215 Å, c = 8.537 Å, β = 90.40 °
Te ×2 at 0.7692 0.0922 0.0114; neighbours 5 O at 1.88–2.28 Å
Te ×2 at 0.2250 0.4030 0.5020; neighbours 6 O at 1.85–1.94 Å
Te ×2 at 0.1476 0.9272 0.2128; neighbours 4 O at 1.86–2.18 Å
Te ×2 at 0.8657 0.5689 0.6951; neighbours 4 O at 1.88–2.06 Å
P ×2 at 0.5297 0.2066 0.3266; neighbours 4 O at 1.49–1.62 Å
P ×2 at 0.4765 0.3376 0.8009; neighbours 4 O at 1.49–1.60 Å
O ×2 at 0.8679 0.9585 0.1578; neighbours 2 Te at 1.88–2.00 Å
O ×2 at 0.1451 0.5503 0.6338; neighbours 2 Te at 1.85–2.00 Å
O ×2 at 0.0565 0.0771 0.9168; neighbours 2 Te at 1.86–2.15 Å
O ×2 at 0.9792 0.4158 0.3998; neighbours 2 Te at 1.90 Å
O ×2 at 0.6310 0.3534 0.3177; neighbours 1 P at 1.52 Å, 1 Te at 2.06 Å
O ×2 at 0.3974 0.1846 0.8156; neighbours 1 P at 1.52 Å, 1 Te at 2.18 Å
O ×2 at 0.9076 0.2359 0.1421; neighbours 2 Te at 1.88–1.97 Å
O ×2 at 0.0952 0.2651 0.6344; neighbours 2 Te at 1.93 Å
O ×2 at 0.3067 0.2515 0.3621; neighbours 1 P at 1.62 Å, 1 Te at 1.92 Å
O ×2 at 0.6805 0.3526 0.8578; neighbours 1 P at 1.49 Å
O ×2 at 0.5266 0.1303 0.1675; neighbours 1 P at 1.53 Å, 1 Te at 2.17 Å
O ×2 at 0.4644 0.3859 0.6212; neighbours 1 P at 1.60 Å, 1 Te at 1.94 Å
O ×2 at 0.5937 0.1122 0.4594; neighbours 1 P at 1.49 Å, 1 Te at 2.28 Å
O ×2 at 0.3345 0.4438 0.8835; neighbours 1 P at 1.56 Å, 1 Te at 1.90 Å
Volume 135.4 Å³ per formula unit, formation energy -1.517 eV/atom

---

### P2Te3O11
Space group P2_1/c (No. 14), 64 atoms in the conventional cell
Cell: a = 12.279 Å, b = 7.287 Å, c = 9.806 Å, β = 98.13 °
Te ×4 at 0.6395 0.7246 0.1224; neighbours 4 O at 1.83–2.26 Å
Te ×4 at 0.8511 0.7518 0.9370; neighbours 5 O at 1.89–2.20 Å
Te ×4 at 0.7642 0.2014 0.0221; neighbours 5 O at 1.88–2.15 Å
P ×4 at 0.5853 0.3071 0.2260; neighbours 4 O at 1.51–1.58 Å
P ×4 at 0.9304 0.3161 0.8182; neighbours 4 O at 1.52–1.56 Å
O ×4 at 0.4670 0.2440 0.2077; neighbours 1 P at 1.51 Å, 1 Te at 2.26 Å
O ×4 at 0.6237 0.3659 0.3744; neighbours 1 P at 1.53 Å, 1 Te at 2.15 Å
O ×4 at 0.5910 0.4698 0.1213; neighbours 1 P at 1.58 Å, 1 Te at 1.95 Å
O ×4 at 0.6626 0.1587 0.1809; neighbours 1 P at 1.54 Å, 1 Te at 2.15 Å
O ×4 at 0.9095 0.2912 0.6609; neighbours 1 P at 1.54 Å, 1 Te at 2.09 Å
O ×4 at 0.9461 0.8137 0.6382; neighbours 1 P at 1.52 Å, 1 Te at 2.20 Å
O ×4 at 0.7720 0.5542 0.5441; neighbours 2 Te at 1.88–2.08 Å
O ×4 at 0.7409 0.8873 0.5061; neighbours 2 Te at 1.89–1.98 Å
O ×4 at 0.7459 0.8083 0.7711; neighbours 2 Te at 1.83–1.97 Å
O ×4 at 0.8737 0.3469 0.3843; neighbours 1 P at 1.56 Å, 1 Te at 2.07 Å
O ×4 at 0.8763 0.0094 0.3611; neighbours 1 P at 1.52 Å, 1 Te at 2.08 Å
Volume 217.2 Å³ per formula unit, formation energy -1.703 eV/atom

---

### U2PTe2O
Space group I4/mmm (No. 139), 24 atoms in the conventional cell
Cell: a = 4.029 Å, c = 31.953 Å
U ×4 at 0.5000 0.5000 0.7114; neighbours 4 O at 2.36 Å, 6 Te at 3.21–3.95 Å
U ×4 at 0.5000 0.5000 0.9394; neighbours 4 P at 2.79 Å, 5 Te at 3.11–3.33 Å, 5 U at 3.87–4.03 Å
Te ×4 at 0.5000 0.5000 0.8351; neighbours 6 U at 3.21–3.95 Å
Te ×4 at 0.5000 0.5000 0.5999; neighbours 5 U at 3.11–3.56 Å
P ×4 at 0.5000 0.0000 0.0000; neighbours 4 U at 2.79 Å
O ×4 at 0.5000 0.0000 0.7500; neighbours 4 U at 2.36 Å
Volume 129.7 Å³ per formula unit, formation energy -1.762 eV/atom

---

### V5P6TeO24
Space group P1 (No. 1), 36 atoms in the conventional cell
Cell: a = 8.291 Å, b = 8.308 Å, c = 8.376 Å, α = 62.31 °, β = 62.33 °, γ = 62.51 °
V ×1 at 0.0014 0.0021 0.0019; neighbours 6 O at 2.09–2.18 Å, 1 V at 2.81 Å
V ×1 at 0.6495 0.6468 0.6446; neighbours 6 O at 1.94–2.03 Å
V ×1 at 0.5007 0.4993 0.5015; neighbours 6 O at 2.03–2.13 Å
V ×1 at 0.8605 0.8619 0.8626; neighbours 6 O at 1.95–2.03 Å, 1 V at 2.81 Å
V ×1 at 0.3494 0.3547 0.3531; neighbours 6 O at 1.93–2.10 Å
Te ×1 at 0.1572 0.1522 0.1526; neighbours 6 O at 2.07–2.17 Å
P ×1 at 0.2503 0.9341 0.5544; neighbours 4 O at 1.51–1.55 Å
P ×1 at 0.9339 0.5535 0.2497; neighbours 4 O at 1.51–1.55 Å
P ×1 at 0.5524 0.2507 0.9326; neighbours 4 O at 1.50–1.55 Å
P ×1 at 0.4596 0.7485 0.0536; neighbours 4 O at 1.49–1.60 Å
P ×1 at 0.0541 0.4599 0.7518; neighbours 4 O at 1.50–1.59 Å
P ×1 at 0.7507 0.0545 0.4584; neighbours 4 O at 1.49–1.60 Å
O ×1 at 0.0977 0.4764 0.3258; neighbours 1 P at 1.51 Å, 1 V at 1.93 Å
O ×1 at 0.4675 0.3214 0.0988; neighbours 1 P at 1.50 Å, 1 V at 1.98 Å
O ×1 at 0.3233 0.1008 0.4761; neighbours 1 P at 1.51 Å, 1 V at 1.94 Å
O ×1 at 0.0968 0.9386 0.7491; neighbours 1 P at 1.54 Å, 2 V at 2.00–2.12 Å
O ×1 at 0.1767 0.9303 0.4210; neighbours 1 P at 1.52 Å, 1 Te at 2.17 Å
O ×1 at 0.4100 0.7381 0.5814; neighbours 1 P at 1.55 Å, 2 V at 2.00–2.08 Å
O ×1 at 0.9385 0.7490 0.0991; neighbours 1 P at 1.53 Å, 2 V at 2.03–2.09 Å
O ×1 at 0.7363 0.5774 0.4084; neighbours 1 P at 1.55 Å, 2 V at 2.03 Å
O ×1 at 0.6181 0.8086 0.0271; neighbours 1 P at 1.50 Å, 1 V at 1.95 Å
O ×1 at 0.5812 0.4112 0.7375; neighbours 1 P at 1.55 Å, 2 V at 1.99–2.08 Å
O ×1 at 0.2575 0.9136 0.0716; neighbours 1 P at 1.60 Å, 1 Te at 2.07 Å, 1 V at 2.17 Å
O ×1 at 0.0207 0.6186 0.8136; neighbours 1 P at 1.50 Å, 1 V at 1.95 Å
O ×1 at 0.9338 0.4177 0.1760; neighbours 1 P at 1.52 Å, 1 Te at 2.15 Å
O ×1 at 0.7491 0.0984 0.9367; neighbours 1 P at 1.54 Å, 2 V at 2.01–2.10 Å
O ×1 at 0.4308 0.5894 0.2513; neighbours 1 P at 1.56 Å, 2 V at 2.03–2.13 Å
O ×1 at 0.4213 0.1758 0.9236; neighbours 1 P at 1.52 Å, 1 Te at 2.16 Å
O ×1 at 0.2534 0.4350 0.5940; neighbours 1 P at 1.56 Å, 2 V at 2.06–2.10 Å
O ×1 at 0.0697 0.2586 0.9158; neighbours 1 P at 1.59 Å, 1 Te at 2.09 Å, 1 V at 2.16 Å
O ×1 at 0.5913 0.2522 0.4295; neighbours 1 P at 1.56 Å, 2 V at 2.07–2.11 Å
O ×1 at 0.8089 0.0256 0.6164; neighbours 1 P at 1.49 Å, 1 V at 1.99 Å
O ×1 at 0.9165 0.0699 0.2575; neighbours 1 P at 1.60 Å, 1 Te at 2.07 Å, 1 V at 2.18 Å
O ×1 at 0.6909 0.8931 0.4908; neighbours 1 P at 1.51 Å, 1 V at 1.94 Å
O ×1 at 0.4941 0.6892 0.8945; neighbours 1 P at 1.49 Å, 1 V at 1.98 Å
O ×1 at 0.8966 0.4930 0.6877; neighbours 1 P at 1.50 Å, 1 V at 1.95 Å
Volume 429.6 Å³ per formula unit, formation energy -2.385 eV/atom